# Crystal structures (calculated, from a machine-learned potential, ±0.05 eV per atom)

LiCuBO3
Space group P-1 (No. 2), 12 atoms in the conventional cell
Cell: a = 5.158 Å, b = 5.166 Å, c = 5.450 Å, α = 90.65 °, β = 115.43 °, γ = 119.81 °
Li ×2 at 0.4662 0.3939 0.7046; neighbours 4 O at 1.86–1.99 Å
Cu ×2 at 0.1566 0.7727 0.7448; neighbours 5 O at 1.96–2.11 Å
B ×2 at 0.8235 0.0833 0.7484; neighbours 3 O at 1.36–1.40 Å
O ×2 at 0.0399 0.3151 0.6726; neighbours 1 B at 1.39 Å, 1 Li at 1.95 Å, 2 Cu at 1.99–2.11 Å
O ×2 at 0.6393 0.1399 0.8432; neighbours 1 B at 1.40 Å, 1 Li at 1.92 Å, 2 Cu at 1.96–2.05 Å
O ×2 at 0.7680 0.7955 0.7108; neighbours 1 B at 1.36 Å, 2 Li at 1.86–1.99 Å, 1 Cu at 2.00 Å
Volume 54.5 Å³ per formula unit, formation energy -12.06 eV per formula unit

Cu4In
Space group I4/mmm (No. 139), 10 atoms in the conventional cell
Cell: a = 3.054 Å, c = 14.415 Å
In ×2 at 0.5000 0.5000 0.5000; neighbours 10 Cu at 2.73–2.95 Å, 4 In at 3.05 Å
Cu ×4 at 0.0000 0.0000 0.3839; neighbours 9 Cu at 2.51–3.05 Å, 4 In at 2.73 Å
Cu ×4 at 0.5000 0.5000 0.2952; neighbours 13 Cu at 2.51–3.05 Å, 1 In at 2.95 Å
Volume 67.2 Å³ per formula unit, formation energy -0.03 eV per formula unit

---

# Crystal structures (±3 kJ/mol per atom)

Ni2CrTi3P6O24
Space group R3 (No. 146), 108 atoms in the conventional cell
Cell: a = 8.507 Å, c = 20.277 Å
Ti ×3 at 0.6667 0.3333 0.4747; neighbours 6 O at 1.95–2.06 Å
Ti ×3 at 0.6667 0.3333 0.6874; neighbours 6 O at 1.85–2.02 Å
Ti ×3 at 0.6667 0.3333 0.9788; neighbours 6 O at 1.84–2.02 Å
Cr ×3 at 0.6667 0.3333 0.1940; neighbours 6 O at 1.93–2.00 Å
Ni ×3 at 0.6667 0.3333 0.3340; neighbours 6 O at 2.10–2.12 Å
Ni ×3 at 0.6667 0.3333 0.8330; neighbours 6 O at 2.12 Å
P ×9 at 0.6323 0.9650 0.9152; neighbours 4 O at 1.50–1.54 Å
P ×9 at 0.9963 0.2915 0.7517; neighbours 4 O at 1.50–1.55 Å
O ×9 at 0.6781 0.1495 0.6424; neighbours 1 P at 1.54 Å, 1 Ti at 1.85 Å
O ×9 at 0.1663 0.4767 0.7398; neighbours 1 P at 1.53 Å, 1 Ti at 2.06 Å, 1 Ni at 2.12 Å
O ×9 at 0.9975 0.1948 0.8132; neighbours 1 P at 1.50 Å, 1 Cr at 1.93 Å
O ×9 at 0.8304 0.3196 0.7567; neighbours 1 P at 1.55 Å, 1 Ti at 2.02 Å, 1 Ni at 2.12 Å
O ×9 at 0.5388 0.8670 0.8532; neighbours 1 P at 1.50 Å, 1 Ti at 1.95 Å
O ×9 at 0.8182 0.9819 0.9269; neighbours 1 P at 1.53 Å, 1 Cr at 2.00 Å, 1 Ni at 2.10 Å
O ×9 at 0.6563 0.1568 0.9098; neighbours 1 P at 1.54 Å, 1 Ti at 2.02 Å, 1 Ni at 2.14 Å
O ×9 at 0.8639 0.3528 0.0237; neighbours 1 P at 1.54 Å, 1 Ti at 1.84 Å
Volume 423.6 Å³ per formula unit, formation energy -8948 kJ/mol

MgMn5SbO12
Space group P1 (No. 1), 19 atoms in the conventional cell
Cell: a = 5.058 Å, b = 5.080 Å, c = 9.447 Å, α = 79.54 °, β = 85.01 °, γ = 63.04 °
Mg ×1 at 0.6878 0.7294 0.7463; neighbours 6 O at 2.07–2.24 Å
Mn ×1 at 0.6588 0.1732 0.4890; neighbours 6 O at 1.85–2.04 Å
Mn ×1 at 0.3139 0.3444 0.0042; neighbours 6 O at 1.87–2.27 Å
Mn ×1 at 0.9938 0.5123 0.4786; neighbours 6 O at 1.90–2.37 Å
Mn ×1 at 0.6430 0.6686 0.0428; neighbours 6 O at 1.86–2.35 Å
Mn ×1 at 0.3288 0.8438 0.4887; neighbours 6 O at 1.85–2.02 Å
Sb ×1 at 0.9826 0.0092 0.0017; neighbours 6 O at 1.95–2.05 Å
O ×1 at 0.6824 0.9882 0.8931; neighbours 1 Sb at 1.96 Å, 2 Mn at 2.02–2.27 Å, 1 Mg at 2.07 Å
O ×1 at 0.6518 0.2865 0.1099; neighbours 2 Mn at 1.91–1.93 Å, 1 Sb at 1.98 Å
O ×1 at 0.3772 0.0828 0.6074; neighbours 3 Mn at 1.90–2.37 Å, 1 Mg at 2.09 Å
O ×1 at 0.3428 0.5315 0.3945; neighbours 3 Mn at 1.91–1.93 Å
O ×1 at 0.0014 0.1945 0.3956; neighbours 3 Mn at 1.90–1.92 Å
O ×1 at 0.9941 0.3704 0.8869; neighbours 1 Sb at 1.98 Å, 2 Mn at 1.98–2.35 Å, 1 Mg at 2.10 Å
O ×1 at 0.9731 0.6537 0.1231; neighbours 2 Mn at 1.86–2.13 Å, 1 Sb at 1.97 Å
O ×1 at 0.9772 0.8077 0.5915; neighbours 3 Mn at 1.96–2.02 Å, 1 Mg at 2.09 Å
O ×1 at 0.6580 0.4915 0.5926; neighbours 3 Mn at 1.96–2.04 Å, 1 Mg at 2.11 Å
O ×1 at 0.6174 0.9216 0.3824; neighbours 3 Mn at 1.85–2.19 Å
O ×1 at 0.3441 0.7027 0.9067; neighbours 2 Mn at 1.95–2.00 Å, 1 Sb at 2.05 Å, 1 Mg at 2.24 Å
O ×1 at 0.2844 0.0129 0.1150; neighbours 2 Mn at 1.87–2.04 Å, 1 Sb at 1.95 Å
Volume 212.8 Å³ per formula unit, formation energy -3511 kJ/mol

RbLiS
Space group P4/nmm (No. 129), 6 atoms in the conventional cell, origin choice 2
Cell: a = 4.366 Å, c = 7.173 Å
Rb ×2 at 0.2500 0.2500 0.6575; neighbours 6 S at 3.31–3.73 Å
Li ×2 at 0.2500 0.7500 0.0000; neighbours 4 S at 2.53 Å
S ×2 at 0.2500 0.2500 0.1779; neighbours 4 Li at 2.53 Å, 6 Rb at 3.31–3.73 Å
Volume 68.4 Å³ per formula unit, formation energy -410 kJ/mol

La4FeO8
Space group Cmmm (No. 65), 26 atoms in the conventional cell
Cell: a = 5.247 Å, b = 12.981 Å, c = 5.264 Å
La ×4 at 0.5000 0.6358 0.5000; neighbours 9 O at 2.47–2.71 Å
La ×4 at 0.0000 0.6367 0.0000; neighbours 9 O at 2.31–2.70 Å
Fe ×2 at 0.0000 0.5000 0.5000; neighbours 6 O at 1.80–2.26 Å
O ×4 at 0.5000 0.6853 0.0000; neighbours 5 La at 2.31–2.71 Å
O ×4 at 0.0000 0.6740 0.5000; neighbours 1 Fe at 2.26 Å, 5 La at 2.47–2.68 Å
O ×8 at 0.7438 0.0000 0.7398; neighbours 1 Fe at 1.80 Å, 4 La at 2.55–2.58 Å
Volume 179.3 Å³ per formula unit, formation energy -3995 kJ/mol